# Crystal structure (calculated, ±1.2 kcal/mol per atom)

CeRuSi3
Space group I4mm (No. 107), 10 atoms in the conventional cell
Cell: a = 4.195 Å, c = 9.894 Å
Ce ×2 at 0.5000 0.5000 0.0775
Si ×4 at 0.5000 0.0000 0.3414
Si ×2 at 0.5000 0.5000 0.4997
Ru ×2 at 0.0000 0.0000 0.2351
Volume 87.1 Å³ per formula unit, formation energy -85 kcal/mol
Same arrangement of atoms: TbRhSi3, SrIrGe3, LaRhGe3, LaOsGe3

# Crystal structure (±0.03 eV/atom)

### CuPtN4Cl4
Space group P1 (No. 1), 20 atoms in the conventional cell
Cell: a = 7.531 Å, b = 7.842 Å, c = 9.380 Å, α = 71.28 °, β = 80.33 °, γ = 70.44 °
Cu ×1 at 0.6162 0.7705 0.3339; neighbours 2 N at 1.95–2.03 Å, 2 Cl at 2.34 Å
Cu ×1 at 0.6281 0.1085 0.7707; neighbours 2 N at 1.90–2.39 Å, 3 Cl at 2.28–2.39 Å
Pt ×1 at 0.4447 0.4450 0.5804; neighbours 4 Cl at 2.29–2.31 Å
Pt ×1 at 0.0965 0.9315 0.9379; neighbours 4 Cl at 2.25–2.32 Å
N ×1 at 0.0401 0.5327 0.3402; neighbours 1 N at 1.10 Å
N ×1 at 0.8706 0.5434 0.8194; neighbours 1 N at 1.10 Å
N ×1 at 0.8301 0.9678 0.6643; neighbours 1 Cl at 1.66 Å, 1 Cu at 1.90 Å
N ×1 at 0.5075 0.0400 0.2433; neighbours 1 N at 1.10 Å, 1 Cu at 1.95 Å
N ×1 at 0.9290 0.4943 0.7191; neighbours 1 N at 1.10 Å
N ×1 at 0.8980 0.6346 0.3337; neighbours 1 N at 1.10 Å, 1 Cu at 2.03 Å
N ×1 at 0.5254 0.8625 0.9550; neighbours 1 Cl at 1.63 Å, 1 Cu at 2.39 Å
N ×1 at 0.4320 0.1916 0.2066; neighbours 1 N at 1.10 Å
Cl ×1 at 0.5174 0.5219 0.3242; neighbours 1 Pt at 2.30 Å, 1 Cu at 2.34 Å
Cl ×1 at 0.3771 0.3579 0.8383; neighbours 1 Pt at 2.31 Å, 1 Cu at 2.39 Å
Cl ×1 at 0.0517 0.9051 0.7080; neighbours 1 N at 1.66 Å, 1 Pt at 2.32 Å
Cl ×1 at 0.1288 0.9670 0.1615; neighbours 1 Pt at 2.26 Å
Cl ×1 at 0.4195 0.1567 0.5897; neighbours 1 Pt at 2.30 Å, 1 Cu at 2.36 Å
Cl ×1 at 0.4877 0.7192 0.5844; neighbours 1 Pt at 2.29 Å, 1 Cu at 2.35 Å
Cl ×1 at 0.4033 0.7312 0.9425; neighbours 1 N at 1.63 Å, 1 Pt at 2.32 Å
Cl ×1 at 0.7962 0.1186 0.9471; neighbours 1 Pt at 2.25 Å, 1 Cu at 2.28 Å
Volume 246.6 Å³ per formula unit, formation energy 0.139 eV/atom